## Lowest-energy products of mixtures of solids, 0 K (computed, from a machine-learned potential)

BiF3 + XeF4 -> BiXeF7   -0.01 ± 0.07 eV
4 GaF3 + 3 Hf -> 4 Ga + 3 HfF4   -13.30 ± 0.4 eV
10 GeTe + 7 In -> 10 Ge + In7Te10   -5.56 ± 1 eV

2 CoS + PtS2 ⟶ Co2S3 + PtS
Formation energies (kcal/mol): CoS -20; PtS2 -26; Co2S3 -60; PtS -19.
ΔE = 1×(-60) + 1×(-19) − 2×(-20) − 1×(-26) = -13 ± 4 kcal/mol

Li2Se + Th: no products of lower energy found

RhBr3 + 3 Cs ⟶ Rh + 3 CsBr
Formation energies (kcal/mol): RhBr3 -48.0; Cs 0.0; Rh 0.0; CsBr -95.6.
ΔE = 1×(0.0) + 3×(-95.6) − 1×(-48.0) − 3×(0.0) ≈ -239 ± 3 kcal/mol

3 GeF2 + 2 Pr ⟶ 3 Ge + 2 PrF3
Formation energies (kcal/mol): GeF2 -149.72; Pr 0.00; Ge 0.00; PrF3 -406.29.
ΔE = 3×(0.00) + 2×(-406.29) − 3×(-149.72) − 2×(0.00) ≈ -363 ± 5 kcal/mol

FeBr2 + CuBr2: no products of lower energy found
Ag2O + Tm2O3: no products of lower energy found
2 Rb2Te + OsTe2 → Os + 4 RbTe   -12 ± 8 kcal/mol
HgF2 + 2 K → Hg + 2 KF   -165 ± 2 kcal/mol
PmCl3 + FeCl2: no products of lower energy found
3 PbCl2 + 2 Ac → 3 Pb + 2 AcCl3   -273 ± 5 kcal/mol
BN + In: no products of lower energy found
YF3 + RbF: no products of lower energy found
4 CoF3 + 3 Zr → 4 Co + 3 ZrF4   -623 ± 9 kcal/mol
HF + Cu: no products of lower energy found